Crystal structure (calculated, machine-learned potential, ±0.03 eV/atom)

### Mn6O7F5
Space group P1 (No. 1), 18 atoms in the conventional cell
Cell: a = 4.565 Å, b = 5.468 Å, c = 7.528 Å, α = 86.36 °, β = 89.96 °, γ = 88.37 °
Mn ×1; neighbours 4 O at 1.94–2.04 Å, 2 F at 2.11–2.13 Å
Mn ×1; neighbours 3 O at 1.87–1.95 Å, 3 F at 1.97–2.05 Å
Mn ×1; neighbours 4 O at 1.80–1.91 Å, 2 F at 1.97–2.00 Å
Mn ×1; neighbours 3 O at 1.86–1.94 Å, 3 F at 1.98–2.07 Å
Mn ×1; neighbours 3 O at 1.82–2.01 Å, 3 F at 1.94–2.16 Å
Mn ×1; neighbours 4 O at 1.94–2.00 Å, 2 F at 2.02–2.06 Å
O ×1; neighbours 3 Mn at 1.80–2.01 Å
O ×1; neighbours 3 Mn at 1.82–2.04 Å
O ×1; neighbours 3 Mn at 1.89–2.00 Å
O ×1; neighbours 3 Mn at 1.80–1.95 Å
O ×1; neighbours 3 Mn at 1.86–1.91 Å
O ×1; neighbours 3 Mn at 1.90–1.98 Å
O ×1; neighbours 3 Mn at 1.92–1.98 Å
F ×1; neighbours 3 Mn at 1.99–2.02 Å
F ×1; neighbours 3 Mn at 1.97–2.13 Å
F ×1; neighbours 3 Mn at 1.99–2.11 Å
F ×1; neighbours 3 Mn at 1.94–2.07 Å
F ×1; neighbours 3 Mn at 1.97–2.16 Å
Volume 187.5 Å³ per formula unit, formation energy -2.214 eV/atom